# Crystal structures (calculated, from a machine-learned potential, ±0.05 eV per atom)

Lu4Al2O9
Space group P2_1/c (No. 14), 60 atoms in the conventional cell
Cell: a = 7.175 Å, b = 10.249 Å, c = 11.009 Å, β = 108.04 °
Lu ×4 at 0.5220 0.8988 0.3036
Lu ×4 at 0.6605 0.1205 0.0818
Lu ×4 at 0.8426 0.6288 0.4416
Lu ×4 at 0.9775 0.3845 0.2166
Al ×4 at 0.8450 0.1704 0.3892
Al ×4 at 0.7148 0.6732 0.1268
O ×4 at 0.5722 0.7658 0.4803
O ×4 at 0.5779 0.4921 0.3925
O ×4 at 0.7311 0.7543 0.2702
O ×4 at 0.7064 0.2533 0.2525
O ×4 at 0.7102 0.5074 0.1499
O ×4 at 0.8087 0.0067 0.3479
O ×4 at 0.8645 0.2667 0.0402
O ×4 at 0.0632 0.5066 0.3900
O ×4 at 0.9337 0.7381 0.1158
Volume 192.4 Å³ per formula unit, formation energy -56.94 eV per formula unit

---

CsAgPSe3
Space group P2_1/c (No. 14), 24 atoms in the conventional cell
Cell: a = 6.755 Å, b = 12.301 Å, c = 10.246 Å, β = 125.09 °
Cs ×4 at 0.2402 0.1652 0.9849
Ag ×4 at 0.8167 0.0607 0.3570
P ×4 at 0.6517 0.4598 0.1149
Se ×4 at 0.7639 0.3193 0.0426
Se ×4 at 0.5074 0.4057 0.2472
Se ×4 at 0.9269 0.5858 0.2505
Volume 174.1 Å³ per formula unit, formation energy -3.80 eV per formula unit

---

Ba3Cu3Sc3InO12
Space group I222 (No. 23), 88 atoms in the conventional cell
Cell: a = 8.385 Å, b = 11.894 Å, c = 11.953 Å
Ba ×4 at 0.2517 0.0000 0.5000
Ba ×8 at 0.2503 0.7775 0.2216
Sc ×4 at 0.0000 0.0000 0.2580
Sc ×4 at 0.0000 0.7436 0.0000
Sc ×4 at 0.5000 0.7409 0.0000
In ×4 at 0.5000 0.0000 0.2578
Cu ×8 at 0.7515 0.1067 0.8957
Cu ×2 at 0.5000 0.0000 0.0000
Cu ×2 at 0.0000 0.0000 0.0000
O ×8 at 0.9986 0.6314 0.8740
O ×8 at 0.0009 0.8723 0.3721
O ×8 at 0.7533 0.0034 0.7665
O ×8 at 0.2506 0.2357 0.0012
O ×8 at 0.9819 0.1153 0.8848
O ×8 at 0.4791 0.8842 0.8861
Volume 298.0 Å³ per formula unit, formation energy -58.40 eV per formula unit

---

LiSnP3O9
Space group P2_12_12_1 (No. 19), 56 atoms in the conventional cell
Cell: a = 8.602 Å, b = 9.202 Å, c = 9.413 Å
Li ×4 at 0.6273 0.0840 0.4281
Sn ×4 at 0.1141 0.6574 0.8132
P ×4 at 0.2049 0.6786 0.3740
P ×4 at 0.7961 0.5252 0.6807
P ×4 at 0.5258 0.3305 0.6407
O ×4 at 0.8459 0.1056 0.9954
O ×4 at 0.1248 0.0384 0.2981
O ×4 at 0.9068 0.1122 0.4614
O ×4 at 0.9426 0.2243 0.2203
O ×4 at 0.6475 0.4237 0.3218
O ×4 at 0.3712 0.7121 0.9107
O ×4 at 0.7345 0.3363 0.0822
O ×4 at 0.3938 0.0801 0.3991
O ×4 at 0.1800 0.3987 0.7810
Volume 186.3 Å³ per formula unit, formation energy -32.71 eV per formula unit

---

Co3ZnC
Space group Pm-3m (No. 221), 5 atoms in the conventional cell
Cell: a = 3.736 Å
Zn ×1 at 0.0000 0.0000 0.0000
Co ×3 at 0.0000 0.5000 0.5000
C ×1 at 0.5000 0.5000 0.5000
Volume 52.2 Å³ per formula unit, formation energy -0.13 eV per formula unit
Same arrangement of atoms: Yb3AlC, Sm3InN, Er3AlC, Pt3GaC

---

Nd2MnRhO6
Space group P-1 (No. 2), 20 atoms in the conventional cell
Cell: a = 5.435 Å, b = 5.743 Å, c = 7.551 Å, α = 89.70 °, β = 88.86 °, γ = 87.13 °
Nd ×2 at 0.5113 0.5671 0.7505
Nd ×2 at 0.9773 0.0674 0.7494
Mn ×1 at 0.0000 0.5000 0.0000
Mn ×1 at 0.5000 0.0000 0.5000
Rh ×1 at 0.0000 0.5000 0.5000
Rh ×1 at 0.5000 0.0000 0.0000
O ×2 at 0.3990 0.9722 0.7437
O ×2 at 0.0995 0.4642 0.7573
O ×2 at 0.8124 0.7936 0.9469
O ×2 at 0.6993 0.3059 0.5485
O ×2 at 0.1991 0.1915 0.4515
O ×2 at 0.3124 0.7045 0.0495
Volume 117.7 Å³ per formula unit, formation energy -26.97 eV per formula unit